## Bond lengths by coordination number (calculated)

bond	neighbours	average length, median (Å)	average length, middle 80% (Å)	crystals	example
Bi(III)–F	6	2.23	2.22–2.26	22	Na2LiBiF6
Bi(III)–F	8	2.35	2.32–2.42	9	LiBiF4


## Polymorphs of Bi3O2F5 (±7 meV/atom)

1) P2_12_12_1, 146.1 Å³ per formula unit, energy above the lowest 0 meV/atom; a = 5.423 Å, b = 6.143 Å, c = 17.538 Å
   Bi: 3 to 6 F at 2.15–2.81 Å, 2 to 4 O at 2.19–2.50 Å
   O: 4 Bi at 2.19–2.50 Å
   F: 2 to 3 Bi at 2.15–2.81 Å
2) P2/c, 155.1 Å³ per formula unit, energy above the lowest 18 meV/atom; a = 13.295 Å, b = 5.890 Å, c = 8.299 Å, β = 107.4 °
   Bi: 0 to 4 O at 2.07–2.77 Å, 0 to 6 F at 2.13–2.81 Å
   O: 3 to 4 Bi at 2.07–2.77 Å
   F: 1 to 3 Bi at 2.13–2.81 Å


## Polymorphs of Bi6O5F8

a) P2_1/c, 276.3 Å³ per formula unit, energy above the lowest 0 meV/atom; a = 6.001 Å, b = 5.522 Å, c = 33.355 Å, β = 90.1 °
   Bi: 3 to 6 F at 2.23–2.81 Å, 2 to 4 O at 2.19–2.66 Å
   O: 4 Bi at 2.19–2.66 Å
   F: 2 to 4 Bi at 2.23–2.81 Å

b) P1, 281.0 Å³ per formula unit, energy above the lowest 2 meV/atom; a = 4.011 Å, b = 5.836 Å, c = 12.010 Å, α = 87.9 °, β = 89.9 °, γ = 89.5 °
   Bi: 2 to 4 O at 2.16–2.82 Å, 1 to 6 F at 2.17–2.81 Å
   O: 4 Bi at 2.16–2.82 Å
   F: 2 to 4 Bi at 2.17–2.81 Å


## Lowest-energy products of mixtures of solids, 0 K

BiF3 + RuF3: no products of lower energy found

SiCl4 + Hg: no products of lower energy found

3 OsS2 + 4 Tb = 3 Os + 2 Tb2S3
Formation energies (kJ/mol): OsS2 -139; Tb 0; Os 0; Tb2S3 -1156.
ΔE = 3×(0) + 2×(-1156) − 3×(-139) − 4×(0) = -1895 ± 40 kJ/mol

MgBr2 + FeBr3: no products of lower energy found

PtCl2 + MoCl6 = MoCl5 + PtCl3
Formation energies (kJ/mol): PtCl2 -132; MoCl6 -522; MoCl5 -509; PtCl3 -191.
ΔE = 1×(-509) + 1×(-191) − 1×(-132) − 1×(-522) = -46 ± 7 kJ/mol

UCl6 + LiCl: no products of lower energy found

ThF4 + 2 Ba = Th + 2 BaF2
Formation energies (kJ/mol): ThF4 -2115; Ba 0; Th 0; BaF2 -1214.
ΔE = 1×(0) + 2×(-1214) − 1×(-2115) − 2×(0) = -313 ± 13 kJ/mol

Re2O7 + PdO: no products of lower energy found


## Polymorphs of MgBiF5

a) C2/c, 103.0 Å³ per formula unit, energy above the lowest 0 meV/atom; a = 8.998 Å, b = 6.596 Å, c = 7.621 Å, β = 114.4 °
   Mg (0.500, 0.000, 0.000): 6 F at 1.94–2.02 Å
   Bi (0.500, 0.552, 0.750): 7 F at 2.19–2.45 Å
   F (0.496, 0.699, 0.452): 1 Mg at 2.02 Å, 2 Bi at 2.27–2.45 Å
   F (0.263, 0.006, 0.385): 1 Mg at 1.94 Å, 1 Bi at 2.19 Å
   F (0.500, 0.083, 0.250): 2 Mg at 1.98 Å, 1 Bi at 2.40 Å
b) P2_1/c, 97.7 Å³ per formula unit, energy above the lowest 2 meV/atom; a = 4.894 Å, b = 9.750 Å, c = 8.229 Å, β = 95.6 °
   Mg (0.548, 0.991, 0.691): 6 F at 1.91–2.03 Å
   Bi (0.052, 0.760, 0.894): 6 F at 2.13–2.75 Å
   F (0.444, 0.875, 0.864): 1 Mg at 1.93 Å, 1 Bi at 2.26 Å
   F (0.345, 0.603, 0.002): 2 Mg at 1.99–2.03 Å, 1 Bi at 2.22 Å
   F (0.129, 0.370, 0.826): 1 Mg at 1.99 Å, 1 Bi at 2.22 Å
   F (0.234, 0.108, 0.698): 1 Mg at 1.91 Å, 1 Bi at 2.13 Å
   F (0.228, 0.649, 0.703): 1 Mg at 2.03 Å, 2 Bi at 2.16–2.75 Å


## Lowest-energy products of mixtures of solids, 0 K

BiF3 + 3 EuF2 = Bi + 3 EuF3
Formation energies (kcal/mol): BiF3 -218.5; EuF2 -288.1; Bi 0.0; EuF3 -384.5.
ΔE = 1×(0.0) + 3×(-384.5) − 1×(-218.5) − 3×(-288.1) ≈ -71 ± 6 kcal/mol

Sc2Te3 + Mo: no products of lower energy found


## Polymorphs of Na3BiF6 (±6 kJ/mol)

a) Fm-3m, 169.3 Å³ per formula unit, relative energy 183.8 kJ/mol
   Na: 6 F at 2.18 Å
   Bi: 6 F at 2.21 Å
   F: 1 Na at 2.18 Å, 1 Bi at 2.21 Å
b) Cm, 137.9 Å³ per formula unit, relative energy 6.5 kJ/mol
   Na: 6 F at 2.25–2.39 Å
   Na: 8 F at 2.24–2.89 Å
   Bi: 8 F at 2.26–2.44 Å
   F: 4 Na at 2.32–2.49 Å, 1 Bi at 2.40 Å
   F: 3 Na at 2.24–2.26 Å, 1 Bi at 2.26 Å
   F: 3 Na at 2.32–2.89 Å, 2 Bi at 2.32–2.44 Å
c) R-3, 154.5 Å³ per formula unit, relative energy 0.0 kJ/mol
   Na: 6 F at 2.22–2.43 Å
   Na: 6 F at 2.31 Å
   Bi: 6 F at 2.26 Å
   F: 3 Na at 2.22–2.43 Å, 1 Bi at 2.26 Å


## Polymorphs of Mg14FeBi (±10 kJ/mol)

1) P-6m2, 351.6 Å³ per formula unit, energy above the lowest 0.0 kJ/mol; a = 6.314 Å, c = 10.183 Å
   Mg: 10 to 12 Mg at 3.04–3.25 Å, 0 to 2 Fe at 3.01–3.16 Å, 0 to 2 Bi at 3.16–3.23 Å
   Fe: 12 Mg at 3.01–3.16 Å
   Bi: 12 Mg at 3.16–3.23 Å
2) Amm2, 353.1 Å³ per formula unit, energy above the lowest 17.2 kJ/mol; a = 10.203 Å, b = 6.356 Å, c = 10.889 Å
   Mg: 8 to 12 Mg at 3.07–3.29 Å, 0 to 2 Bi at 3.10–3.20 Å, 0 to 2 Fe at 3.04–3.15 Å
   Fe: 10 Mg at 3.04–3.15 Å, 2 Bi at 3.18 Å
   Bi: 10 Mg at 3.10–3.20 Å, 2 Fe at 3.18 Å